Relaxed crystal structures (calculated, ±0.05 eV/atom)

### Li2Cu3C3O9
Space group P1 (No. 1), 34 atoms in the conventional cell
Cell: a = 6.448 Å, b = 7.900 Å, c = 8.042 Å, α = 118.79 °, β = 91.59 °, γ = 91.93 °
Li ×1 at 0.0097 0.6498 0.6137; neighbours 4 O at 1.88–1.99 Å
Li ×1 at 0.5320 0.3974 0.0529; neighbours 4 O at 1.89–1.98 Å
Li ×1 at 0.9868 0.9815 0.3497; neighbours 4 O at 1.92–2.00 Å
Li ×1 at 0.4739 0.9482 0.3196; neighbours 4 O at 1.95–2.10 Å
Cu ×1 at 0.2217 0.0741 0.7594; neighbours 5 O at 1.96–2.36 Å
Cu ×1 at 0.6596 0.9339 0.6448; neighbours 2 O at 1.90–1.93 Å
Cu ×1 at 0.7398 0.3109 0.3361; neighbours 3 O at 1.95–2.07 Å
Cu ×1 at 0.2730 0.3226 0.3451; neighbours 3 O at 1.98–2.04 Å
Cu ×1 at 0.1704 0.5790 0.9927; neighbours 2 O at 1.87–1.92 Å
Cu ×1 at 0.7432 0.6852 0.9357; neighbours 5 O at 1.90–2.19 Å
C ×1 at 0.2616 0.6904 0.3638; neighbours 3 O at 1.26–1.30 Å
C ×1 at 0.7666 0.6752 0.3114; neighbours 3 O at 1.27–1.31 Å
C ×1 at 0.0387 0.9849 0.9950; neighbours 3 O at 1.25–1.30 Å
C ×1 at 0.5242 0.0084 0.9927; neighbours 3 O at 1.27–1.31 Å
C ×1 at 0.9762 0.3270 0.6666; neighbours 3 O at 1.27–1.32 Å
C ×1 at 0.4790 0.3331 0.6716; neighbours 3 O at 1.27–1.30 Å
O ×1 at 0.1466 0.1396 0.0881; neighbours 1 C at 1.25 Å, 1 Cu at 1.99 Å
O ×1 at 0.5821 0.1850 0.0932; neighbours 1 C at 1.27 Å, 1 Li at 1.89 Å, 1 Cu at 1.95 Å
O ×1 at 0.7880 0.6018 0.4205; neighbours 1 C at 1.27 Å, 1 Li at 1.97 Å, 1 Cu at 2.07 Å
O ×1 at 0.2389 0.6050 0.4607; neighbours 1 C at 1.26 Å, 1 Li at 1.88 Å, 1 Cu at 1.98 Å
O ×1 at 0.3388 0.6013 0.1967; neighbours 1 C at 1.30 Å, 1 Cu at 1.87 Å, 1 Li at 1.98 Å
O ×1 at 0.7713 0.5757 0.1314; neighbours 1 C at 1.27 Å, 1 Li at 1.93 Å, 1 Cu at 2.14 Å
O ×1 at 0.0157 0.9126 0.8117; neighbours 1 C at 1.30 Å, 1 Li at 1.91 Å, 1 Cu at 2.00 Å
O ×1 at 0.4573 0.9446 0.8164; neighbours 1 C at 1.31 Å, 2 Cu at 1.90–2.02 Å
O ×1 at 0.2178 0.8687 0.4286; neighbours 1 C at 1.29 Å, 2 Li at 2.00–2.10 Å, 1 Cu at 2.36 Å
O ×1 at 0.7380 0.8611 0.3900; neighbours 1 C at 1.31 Å, 1 Cu at 1.93 Å, 2 Li at 1.95–2.02 Å
O ×1 at 0.9519 0.8946 0.0756; neighbours 1 C at 1.30 Å, 1 Cu at 1.95 Å, 1 Li at 1.97 Å
O ×1 at 0.5289 0.8885 0.0569; neighbours 1 C at 1.28 Å, 1 Li at 1.98 Å, 1 Cu at 2.04 Å
O ×1 at 0.9885 0.2230 0.7464; neighbours 1 C at 1.27 Å, 1 Cu at 1.97 Å
O ×1 at 0.4232 0.2827 0.7960; neighbours 1 C at 1.30 Å, 1 Li at 1.91 Å, 1 Cu at 1.96 Å
O ×1 at 0.9457 0.2536 0.4880; neighbours 1 C at 1.27 Å, 1 Li at 1.92 Å, 1 Cu at 1.99 Å
O ×1 at 0.4356 0.2195 0.4949; neighbours 1 C at 1.28 Å, 1 Li at 1.95 Å, 1 Cu at 2.04 Å
O ×1 at 0.9989 0.5172 0.7703; neighbours 1 C at 1.32 Å, 2 Cu at 1.92–2.19 Å, 1 Li at 1.99 Å
O ×1 at 0.5763 0.4949 0.7254; neighbours 1 C at 1.27 Å, 1 Cu at 1.90 Å
Volume 179.2 Å³ per formula unit, formation energy -1.415 eV/atom

### NiFeSe4
Space group P2_1/c (No. 14), 12 atoms in the conventional cell
Cell: a = 5.864 Å, b = 5.851 Å, c = 5.848 Å, β = 90.48 °
Fe ×2 at 0.5000 0.5000 0.5000; neighbours 6 Se at 2.38–2.40 Å
Ni ×2 at 0.0000 0.5000 0.0000; neighbours 6 Se at 2.47–2.51 Å
Se ×4 at 0.1264 0.8862 0.8868; neighbours 1 Fe at 2.38 Å, 1 Se at 2.40 Å, 2 Ni at 2.47 Å
Se ×4 at 0.3891 0.1255 0.3734; neighbours 2 Fe at 2.40 Å, 1 Se at 2.45 Å, 1 Ni at 2.51 Å
Volume 100.3 Å³ per formula unit, formation energy -0.384 eV/atom

### NiMoP2O9
Space group Pnma (No. 62), 52 atoms in the conventional cell
Cell: a = 13.763 Å, b = 6.306 Å, c = 7.615 Å
Ni ×4 at 0.0000 0.5000 0.5000; neighbours 6 O at 1.96–2.21 Å
Mo ×4 at 0.1309 0.7500 0.1398; neighbours 6 O at 1.74–1.96 Å
P ×4 at 0.0624 0.2500 0.1541; neighbours 4 O at 1.51–1.53 Å
P ×4 at 0.3252 0.7500 0.1355; neighbours 4 O at 1.49–1.60 Å
O ×8 at 0.6182 0.0479 0.8613; neighbours 1 P at 1.49 Å, 1 Ni at 1.96 Å
O ×4 at 0.5345 0.2500 0.1541; neighbours 1 P at 1.51 Å, 2 Ni at 2.02 Å
O ×4 at 0.0657 0.7500 0.3357; neighbours 1 Mo at 1.74 Å, 2 Ni at 2.21 Å
O ×4 at 0.2451 0.7500 0.2882; neighbours 1 P at 1.60 Å, 1 Mo at 1.94 Å
O ×8 at 0.6251 0.4450 0.3867; neighbours 1 P at 1.53 Å, 1 Mo at 1.94 Å
O ×4 at 0.7441 0.7500 0.5141; neighbours 1 P at 1.60 Å, 1 Mo at 1.95 Å
O ×4 at 0.5260 0.7500 0.5341; neighbours 1 P at 1.52 Å, 1 Mo at 1.96 Å
Volume 165.2 Å³ per formula unit, formation energy -2.069 eV/atom

### Sm3SnN
Space group Pm-3m (No. 221), 5 atoms in the conventional cell
Cell: a = 4.869 Å
Sm ×3 at 0.5000 0.0000 0.0000; neighbours 2 N at 2.43 Å, 4 Sn at 3.44 Å, 8 Sm at 3.44 Å
Sn ×1 at 0.5000 0.5000 0.5000; neighbours 12 Sm at 3.44 Å
N ×1 at 0.0000 0.0000 0.0000; neighbours 6 Sm at 2.43 Å
Volume 115.4 Å³ per formula unit, formation energy -1.165 eV/atom

### H2Si2O3
Space group P1 (No. 1), 70 atoms in the conventional cell
Cell: a = 9.126 Å, b = 10.056 Å, c = 11.128 Å, α = 80.79 °, β = 71.33 °, γ = 64.97 °
Si: neighbours 1 to 3 O at 1.59–2.10 Å, 0 to 2 Si at 2.31–2.41 Å, 0 to 1 H at 1.44–1.47 Å
H: neighbours 0 to 1 O at 0.96–1.01 Å, 0 to 1 Si at 1.44–1.47 Å
O: neighbours 0 to 2 H at 0.96–1.01 Å, 1 to 3 Si at 1.59–2.10 Å
Volume 87.6 Å³ per formula unit, formation energy -1.629 eV/atom

### EuCrTeO6
Space group P-31c (No. 163), 18 atoms in the conventional cell
Cell: a = 5.115 Å, c = 9.901 Å
Eu ×2 at 0.0000 0.0000 0.5000; neighbours 6 O at 2.34 Å
Cr ×2 at 0.3333 0.6667 0.2500; neighbours 6 O at 1.98 Å
Te ×2 at 0.3333 0.6667 0.7500; neighbours 6 O at 1.92 Å
O ×12 at 0.6396 0.6301 0.3578; neighbours 1 Te at 1.92 Å, 1 Cr at 1.98 Å, 1 Eu at 2.34 Å
Volume 112.2 Å³ per formula unit, formation energy -2.261 eV/atom

### KAcO3
Space group Pm-3m (No. 221), 5 atoms in the conventional cell
Cell: a = 4.571 Å
K ×1 at 0.0000 0.0000 0.0000; neighbours 12 O at 3.23 Å
Ac ×1 at 0.5000 0.5000 0.5000; neighbours 6 O at 2.29 Å
O ×3 at 0.5000 0.5000 0.0000; neighbours 2 Ac at 2.29 Å, 4 K at 3.23 Å
Volume 95.5 Å³ per formula unit, formation energy -1.880 eV/atom

### Sm2RuSi2
Space group I4/mmm (No. 139), 10 atoms in the conventional cell
Cell: a = 3.090 Å, c = 19.973 Å
Sm ×4 at 0.5000 0.5000 0.8290; neighbours 4 Si at 3.01 Å, 12 Sm at 3.09–4.37 Å, 1 Ru at 3.41 Å
Si ×4 at 0.5000 0.5000 0.5673; neighbours 4 Ru at 2.56 Å, 4 Sm at 3.01 Å
Ru ×2 at 0.0000 0.0000 0.5000; neighbours 8 Si at 2.56 Å, 4 Ru at 3.09 Å, 2 Sm at 3.41 Å
Volume 95.3 Å³ per formula unit, formation energy -0.356 eV/atom